## Relaxed crystal structures (computed, ±1.2 kcal/mol per atom)

H7PN2O3
Space group P2_1/c (No. 14), 104 atoms in the conventional cell
Cell: a = 6.485 Å, b = 10.789 Å, c = 14.048 Å, β = 117.47 °
P ×4 at 0.2189 0.3502 0.4621; neighbours 2 O at 1.50 Å, 2 N at 1.66 Å
P ×4 at 0.6258 0.4621 0.6529; neighbours 2 O at 1.49–1.51 Å, 2 N at 1.66–1.68 Å
H ×4 at 0.2334 0.5151 0.5651; neighbours 1 N at 1.02 Å
H ×4 at 0.2704 0.3336 0.3120; neighbours 1 N at 1.02 Å
H ×4 at 0.7572 0.0573 0.6675; neighbours 1 N at 1.03 Å
H ×4 at 0.5346 0.0768 0.6972; neighbours 1 N at 1.03 Å
H ×4 at 0.6524 0.1998 0.6630; neighbours 1 N at 1.03 Å
H ×4 at 0.7985 0.1267 0.7822; neighbours 1 N at 1.04 Å
H ×4 at 0.7904 0.2504 0.4472; neighbours 1 N at 1.03 Å
H ×4 at 0.7860 0.1094 0.4983; neighbours 1 N at 1.03 Å
H ×4 at 0.5532 0.2022 0.4590; neighbours 1 N at 1.03 Å
H ×4 at 0.6224 0.1378 0.3676; neighbours 1 N at 1.03 Å
H ×4 at 0.0465 0.1682 0.1948; neighbours 1 O at 0.98 Å
H ×4 at 0.2672 0.1572 0.1810; neighbours 1 O at 0.97 Å
H ×4 at 0.9374 0.4834 0.8569; neighbours 1 O at 0.98 Å
H ×4 at 0.1645 0.4083 0.9327; neighbours 1 O at 0.98 Å
N ×4 at 0.3429 0.4463 0.5655; neighbours 1 H at 1.02 Å, 2 P at 1.66–1.68 Å
N ×4 at 0.2902 0.3994 0.3682; neighbours 1 H at 1.02 Å, 2 P at 1.66 Å
N ×4 at 0.6833 0.1158 0.7016; neighbours 4 H at 1.03 Å
N ×4 at 0.6869 0.1757 0.4429; neighbours 4 H at 1.03 Å
O ×4 at 0.9604 0.3639 0.4219; neighbours 1 P at 1.51 Å
O ×4 at 0.3133 0.2214 0.4919; neighbours 1 P at 1.50 Å
O ×4 at 0.6437 0.4713 0.7636; neighbours 1 P at 1.51 Å
O ×4 at 0.7494 0.3585 0.6305; neighbours 1 P at 1.49 Å
O ×4 at 0.2131 0.1873 0.2303; neighbours 2 H at 0.97–0.98 Å
O ×4 at 0.1040 0.4914 0.9051; neighbours 2 H at 0.98 Å
Volume 109.0 Å³ per formula unit, formation energy -304 kcal/mol

H2PNO4
Space group P1 (No. 1), 16 atoms in the conventional cell
Cell: a = 5.630 Å, b = 5.776 Å, c = 7.781 Å, α = 71.75 °, β = 71.75 °, γ = 89.58 °
P ×1 at 0.2394 0.7547 0.5028; neighbours 4 O at 1.53 Å
P ×1 at 0.0039 0.9901 0.9971; neighbours 4 O at 1.52 Å
H ×1 at 0.3091 0.4621 0.7317; neighbours 1 O at 0.99 Å
H ×1 at 0.9171 0.8689 0.6824; neighbours 1 O at 0.99 Å
H ×1 at 0.5551 0.0245 0.3153; neighbours 1 O at 0.99 Å
H ×1 at 0.1863 0.6378 0.2774; neighbours 1 O at 0.99 Å
N ×1 at 0.7414 0.3093 0.4892
N ×1 at 0.5799 0.4693 0.0026
O ×1 at 0.3600 0.6376 0.6569; neighbours 1 H at 0.99 Å, 1 P at 1.53 Å
O ×1 at 0.2313 0.1659 0.8565; neighbours 1 P at 1.52 Å
O ×1 at 0.9597 0.7829 0.5866; neighbours 1 H at 0.99 Å, 1 P at 1.53 Å
O ×1 at 0.8671 0.9990 0.8542; neighbours 1 P at 1.53 Å
O ×1 at 0.3746 0.0124 0.3882; neighbours 1 H at 0.99 Å, 1 P at 1.53 Å
O ×1 at 0.0560 0.7376 0.1068; neighbours 1 P at 1.52 Å
O ×1 at 0.2631 0.5879 0.3803; neighbours 1 H at 0.99 Å, 1 P at 1.53 Å
O ×1 at 0.8562 0.0600 0.1720; neighbours 1 P at 1.53 Å
Volume 113.5 Å³ per formula unit, formation energy -123 kcal/mol

H7PN2O4
Space group P2_12_12_1 (No. 19), 56 atoms in the conventional cell
Cell: a = 5.635 Å, b = 7.796 Å, c = 10.493 Å
P ×4 at 0.4037 0.1861 0.8473; neighbours 4 O at 1.51–1.58 Å
H ×4 at 0.8392 0.1831 0.6849; neighbours 1 N at 1.02 Å
H ×4 at 0.0229 0.0944 0.5832; neighbours 1 N at 1.02 Å
H ×4 at 0.1361 0.3684 0.6796; neighbours 1 N at 1.04 Å
H ×4 at 0.9345 0.4514 0.5749; neighbours 1 N at 1.04 Å
H ×4 at 0.1738 0.3393 0.5221; neighbours 1 N at 1.04 Å
H ×4 at 0.7373 0.2719 0.9279; neighbours 1 O at 1.01 Å
H ×4 at 0.4920 0.9915 0.7049; neighbours 1 O at 1.01 Å
N ×4 at 0.9080 0.1942 0.5954; neighbours 2 H at 1.02 Å, 1 N at 1.44 Å
N ×4 at 0.0470 0.3496 0.5943; neighbours 3 H at 1.04 Å, 1 N at 1.44 Å
O ×4 at 0.6837 0.1910 0.8590; neighbours 1 H at 1.01 Å, 1 P at 1.58 Å
O ×4 at 0.3071 0.3638 0.8244; neighbours 1 P at 1.51 Å
O ×4 at 0.3654 0.0801 0.7221; neighbours 1 H at 1.01 Å, 1 P at 1.57 Å
O ×4 at 0.2962 0.0960 0.9606; neighbours 1 P at 1.51 Å
Volume 115.2 Å³ per formula unit, formation energy -342 kcal/mol

H6P2N2O5
Space group P1 (No. 1), 60 atoms in the conventional cell
Cell: a = 4.786 Å, b = 7.670 Å, c = 19.594 Å, α = 89.99 °, β = 89.86 °, γ = 89.96 °
P ×1 at 0.7123 0.3749 0.1388; neighbours 2 O at 1.47–1.55 Å, 2 N at 1.63–1.80 Å
P ×1 at 0.2141 0.6278 0.8609; neighbours 2 O at 1.47–1.55 Å, 2 N at 1.63–1.80 Å
P ×1 at 0.2873 0.1247 0.6394; neighbours 2 O at 1.47–1.55 Å, 2 N at 1.63–1.80 Å
P ×1 at 0.7868 0.8725 0.3611; neighbours 2 O at 1.47–1.55 Å, 2 N at 1.63–1.80 Å
P ×1 at 0.6870 0.7340 0.0847; neighbours 1 H at 1.41 Å, 1 O at 1.63 Å, 1 N at 1.73 Å
P ×1 at 0.1876 0.2688 0.9151; neighbours 1 H at 1.41 Å, 1 O at 1.63 Å, 1 N at 1.73 Å
P ×1 at 0.3153 0.7659 0.5851; neighbours 1 H at 1.41 Å, 1 O at 1.63 Å, 1 N at 1.73 Å
P ×1 at 0.8110 0.2316 0.4151; neighbours 1 H at 1.41 Å, 1 O at 1.63 Å, 1 N at 1.73 Å
H ×1 at 0.4314 0.1865 0.9391; neighbours 1 P at 1.41 Å
H ×1 at 0.9312 0.8161 0.0606; neighbours 1 P at 1.41 Å
H ×1 at 0.5664 0.3138 0.4391; neighbours 1 P at 1.41 Å
H ×1 at 0.0719 0.6840 0.5606; neighbours 1 P at 1.41 Å
H ×1 at 0.0794 0.5517 0.1169; neighbours 1 N at 1.01 Å
H ×1 at 0.5807 0.4506 0.8829; neighbours 1 N at 1.01 Å
H ×1 at 0.9215 0.9472 0.6174; neighbours 1 N at 1.01 Å
H ×1 at 0.4192 0.0492 0.3829; neighbours 1 N at 1.01 Å
H ×1 at 0.8037 0.8805 0.1777; neighbours 1 O at 0.98 Å
H ×1 at 0.3054 0.1223 0.8220; neighbours 1 O at 0.98 Å
H ×1 at 0.1960 0.6184 0.6778; neighbours 1 O at 0.98 Å
H ×1 at 0.6942 0.3781 0.3220; neighbours 1 O at 0.98 Å
H ×1 at 0.4149 0.5795 0.3049; neighbours 1 O at 0.98 Å
H ×1 at 0.9166 0.4179 0.6957; neighbours 1 O at 0.98 Å
H ×1 at 0.5855 0.9211 0.8049; neighbours 1 O at 0.98 Å
H ×1 at 0.0827 0.0815 0.1952; neighbours 1 O at 0.98 Å
H ×1 at 0.3863 0.4409 0.2135; neighbours 1 O at 1.02 Å
H ×1 at 0.8889 0.5601 0.7865; neighbours 1 O at 1.02 Å
H ×1 at 0.6141 0.0598 0.7137; neighbours 1 O at 1.02 Å
H ×1 at 0.1114 0.9404 0.2862; neighbours 1 O at 1.02 Å
H ×1 at 0.1868 0.4274 0.3111; neighbours 1 O at 0.98 Å
H ×1 at 0.6890 0.5703 0.6891; neighbours 1 O at 0.98 Å
H ×1 at 0.8131 0.0735 0.8111; neighbours 1 O at 0.98 Å
H ×1 at 0.3106 0.9292 0.1886; neighbours 1 O at 0.98 Å
N ×1 at 0.6076 0.2755 0.0597; neighbours 1 O at 1.21 Å, 1 P at 1.80 Å
N ×1 at 0.1084 0.7274 0.9400; neighbours 1 O at 1.21 Å, 1 P at 1.80 Å
N ×1 at 0.3908 0.2248 0.5602; neighbours 1 O at 1.21 Å, 1 P at 1.80 Å
N ×1 at 0.8932 0.7733 0.4400; neighbours 1 O at 1.21 Å, 1 P at 1.80 Å
N ×1 at 0.8679 0.5524 0.1130; neighbours 1 H at 1.01 Å, 2 P at 1.63–1.73 Å
N ×1 at 0.3692 0.4501 0.8866; neighbours 1 H at 1.01 Å, 2 P at 1.63–1.73 Å
N ×1 at 0.1331 0.9469 0.6137; neighbours 1 H at 1.01 Å, 2 P at 1.63–1.73 Å
N ×1 at 0.6306 0.0499 0.3868; neighbours 1 H at 1.01 Å, 2 P at 1.63–1.73 Å
O ×1 at 0.8763 0.2626 0.1840; neighbours 1 P at 1.47 Å
O ×1 at 0.3786 0.7399 0.8156; neighbours 1 P at 1.47 Å
O ×1 at 0.1228 0.2364 0.6849; neighbours 1 P at 1.47 Å
O ×1 at 0.6230 0.7599 0.3160; neighbours 1 P at 1.47 Å
O ×1 at 0.4154 0.4294 0.1622; neighbours 1 H at 1.02 Å, 1 P at 1.55 Å
O ×1 at 0.9174 0.5735 0.8377; neighbours 1 H at 1.02 Å, 1 P at 1.55 Å
O ×1 at 0.5846 0.0710 0.6624; neighbours 1 H at 1.02 Å, 1 P at 1.55 Å
O ×1 at 0.0833 0.9273 0.3374; neighbours 1 H at 1.02 Å, 1 P at 1.55 Å
O ×1 at 0.6318 0.8477 0.1540; neighbours 1 H at 0.98 Å, 1 P at 1.63 Å
O ×1 at 0.1333 0.1551 0.8459; neighbours 1 H at 0.98 Å, 1 P at 1.63 Å
O ×1 at 0.3685 0.6511 0.6541; neighbours 1 H at 0.98 Å, 1 P at 1.63 Å
O ×1 at 0.8659 0.3452 0.3458; neighbours 1 H at 0.98 Å, 1 P at 1.63 Å
O ×1 at 0.2343 0.8603 0.9528; neighbours 1 N at 1.21 Å
O ×1 at 0.7331 0.1423 0.0469; neighbours 1 N at 1.21 Å
O ×1 at 0.7684 0.6401 0.4530; neighbours 1 N at 1.21 Å
O ×1 at 0.2636 0.3573 0.5476; neighbours 1 N at 1.21 Å
O ×1 at 0.3660 0.4605 0.2909; neighbours 2 H at 0.98 Å
O ×1 at 0.8680 0.5373 0.7092; neighbours 2 H at 0.98 Å
O ×1 at 0.6342 0.0402 0.7910; neighbours 2 H at 0.98 Å
O ×1 at 0.1315 0.9623 0.2088; neighbours 2 H at 0.98 Å
Volume 179.8 Å³ per formula unit, formation energy -286 kcal/mol

H18PN3O7
Space group P2_1/c (No. 14), 116 atoms in the conventional cell
Cell: a = 6.645 Å, b = 6.173 Å, c = 22.396 Å, β = 93.85 °
P ×4 at 0.2064 0.6293 0.8415; neighbours 4 O at 1.54 Å
H ×4 at 0.5935 0.5247 0.6180; neighbours 1 O at 0.99 Å
H ×4 at 0.5860 0.5874 0.9092; neighbours 1 O at 0.98 Å
H ×4 at 0.6954 0.7860 0.7337; neighbours 1 N at 1.04 Å
H ×4 at 0.2273 0.9702 0.9742; neighbours 1 N at 1.03 Å
H ×4 at 0.3675 0.8335 0.0268; neighbours 1 N at 1.03 Å
H ×4 at 0.0157 0.5157 0.6564; neighbours 1 N at 1.04 Å
H ×4 at 0.8040 0.6058 0.7831; neighbours 1 N at 1.04 Å
H ×4 at 0.2992 0.7139 0.9592; neighbours 1 N at 1.03 Å
H ×4 at 0.8200 0.6493 0.0610; neighbours 1 O at 0.98 Å
H ×4 at 0.2515 0.6064 0.6407; neighbours 1 N at 1.03 Å
H ×4 at 0.1288 0.7638 0.0101; neighbours 1 N at 1.03 Å
H ×4 at 0.1854 0.6014 0.7116; neighbours 1 N at 1.04 Å
H ×4 at 0.5576 0.7718 0.6075; neighbours 1 O at 0.98 Å
H ×4 at 0.8173 0.5908 0.8938; neighbours 1 O at 0.98 Å
H ×4 at 0.0773 0.7817 0.6627; neighbours 1 N at 1.04 Å
H ×4 at 0.8114 0.6924 0.9926; neighbours 1 O at 0.99 Å
H ×4 at 0.7153 0.5217 0.7146; neighbours 1 N at 1.04 Å
H ×4 at 0.5496 0.6003 0.7655; neighbours 1 N at 1.04 Å
N ×4 at 0.1323 0.6240 0.6674; neighbours 4 H at 1.03 Å
N ×4 at 0.2585 0.8193 0.9922; neighbours 4 H at 1.03 Å
N ×4 at 0.6904 0.6275 0.7494; neighbours 4 H at 1.04 Å
O ×4 at 0.3019 0.5603 0.7836; neighbours 1 P at 1.54 Å
O ×4 at 0.9858 0.5518 0.8393; neighbours 1 P at 1.54 Å
O ×4 at 0.8723 0.7464 0.0311; neighbours 2 H at 0.98 Å
O ×4 at 0.3246 0.5260 0.8962; neighbours 1 P at 1.55 Å
O ×4 at 0.2141 0.8772 0.8482; neighbours 1 P at 1.54 Å
O ×4 at 0.4907 0.6303 0.6031; neighbours 2 H at 0.98 Å
O ×4 at 0.7246 0.6051 0.9258; neighbours 2 H at 0.98 Å
Volume 229.1 Å³ per formula unit, formation energy -675 kcal/mol

H5PN2O3
Space group P-1 (No. 2), 44 atoms in the conventional cell
Cell: a = 7.733 Å, b = 8.011 Å, c = 9.024 Å, α = 100.48 °, β = 106.05 °, γ = 116.22 °
P ×2 at 0.8376 0.4946 0.2671; neighbours 4 O at 1.49–1.61 Å
P ×2 at 0.4617 0.1729 0.2775; neighbours 3 O at 1.60–1.64 Å
H ×2 at 0.1685 0.1619 0.2658; neighbours 1 O at 1.00 Å
H ×2 at 0.7240 0.0310 0.9800; neighbours 1 O at 1.00 Å
H ×2 at 0.9243 0.6221 0.5284; neighbours 1 O at 1.00 Å
H ×2 at 0.4962 0.2459 0.6057; neighbours 1 N at 1.02 Å
H ×2 at 0.1095 0.1050 0.6750; neighbours 1 N at 1.03 Å
H ×2 at 0.2255 0.5132 0.0581; neighbours 1 N at 1.05 Å
H ×2 at 0.2410 0.7132 0.1662; neighbours 1 N at 1.03 Å
H ×2 at 0.6308 0.8426 0.1492; neighbours 1 N at 1.03 Å
H ×2 at 0.5063 0.4387 0.7119; neighbours 1 N at 1.02 Å
H ×2 at 0.8398 0.4860 0.7745; neighbours 1 N at 1.04 Å
N ×2 at 0.7649 0.9540 0.1475; neighbours 1 H at 1.03 Å, 1 N at 1.24 Å
N ×2 at 0.5196 0.3199 0.7206; neighbours 2 H at 1.02 Å, 1 N at 1.44 Å
N ×2 at 0.9255 0.9879 0.2582; neighbours 1 H at 1.03 Å, 1 N at 1.24 Å
N ×2 at 0.2616 0.5974 0.1775; neighbours 3 H at 1.03–1.05 Å, 1 N at 1.44 Å
O ×2 at 0.8583 0.6392 0.4240; neighbours 1 H at 1.00 Å, 1 P at 1.58 Å
O ×2 at 0.1423 0.4074 0.8572; neighbours 1 P at 1.49 Å
O ×2 at 0.0168 0.5812 0.6852; neighbours 1 P at 1.50 Å
O ×2 at 0.4023 0.6873 0.8087; neighbours 2 P at 1.61–1.64 Å
O ×2 at 0.2984 0.2495 0.2523; neighbours 1 H at 1.00 Å, 1 P at 1.61 Å
O ×2 at 0.6664 0.0383 0.8690; neighbours 1 H at 1.00 Å, 1 P at 1.60 Å
Volume 112.7 Å³ per formula unit, formation energy -220 kcal/mol

* * *

## Crystal structures of Na2HPO4 (±7 meV/atom)

a) P2_1/c, 89.7 Å³ per formula unit, relative energy 0 meV/atom; a = 5.409 Å, b = 6.791 Å, c = 10.869 Å, β = 116.1 °
   Na: 6 O at 2.27–3.02 Å
   P: 4 O at 1.51–1.62 Å
   H: 1 O at 1.01 Å
   O: 1 P at 1.51–1.62 Å, 2 to 4 Na at 2.27–3.02 Å, 0 to 1 H at 1.01 Å
b) P2_1, 89.7 Å³ per formula unit, relative energy 1 meV/atom; a = 5.409 Å, b = 6.797 Å, c = 5.436 Å, β = 116.1 °
   Na: 6 to 7 O at 2.27–3.01 Å
   P: 4 O at 1.51–1.62 Å
   H: 1 O at 1.01 Å
   O: 0 to 1 H at 1.01 Å, 1 P at 1.51–1.62 Å, 3 to 4 Na at 2.27–3.01 Å

* * *

## Crystal structures of Na3HS2O8 (±9 kJ/mol)

1) P2_1/c, 177.3 Å³ per formula unit, energy above the lowest 0.0 kJ/mol
   Na: 6 to 7 O at 2.21–2.85 Å
   H: 1 O at 1.04 Å
   S: 4 O at 1.45–1.55 Å
   O: 1 S at 1.45–1.55 Å, 1 to 4 Na at 2.21–2.85 Å, 0 to 1 H at 1.04 Å

2) P1, 176.8 Å³ per formula unit, energy above the lowest 2.0 kJ/mol
   Na: 6 to 7 O at 2.18–2.95 Å
   H: 1 O at 1.03 Å
   S: 4 O at 1.45–1.55 Å
   O: 1 S at 1.45–1.55 Å, 1 to 4 Na at 2.18–2.95 Å, 0 to 1 H at 1.03 Å

* * *

## Crystal structures of NaHPO3 (±4 kJ/mol)

a) P2_1/c, 99.7 Å³ per formula unit, relative energy 5.2 kJ/mol
   Na: 4 O at 2.25–2.40 Å
   P: 4 O at 1.48–1.61 Å
   O: 1 to 2 P at 1.48–1.61 Å, 0 to 2 Na at 2.25–2.40 Å
b) P-1, 83.5 Å³ per formula unit, relative energy 0.0 kJ/mol
   Na: 5 O at 2.27–2.78 Å, 0 to 2 H at 2.43–2.44 Å
   P: 4 O at 1.48–1.62 Å
   H: 0 to 1 H at 0.74 Å, 0 to 2 Na at 2.43–2.44 Å
   O: 1 to 2 P at 1.48–1.62 Å, 0 to 3 Na at 2.27–2.78 Å

* * *

## Crystal structures of NaH (±0.3 kcal/mol)

1) Pm-3m, 25.1 Å³ per formula unit, energy above the lowest 7.4 kcal/mol; a = 2.928 Å
   Na (0.500, 0.500, 0.500): 8 H at 2.54 Å
   H (0.000, 0.000, 0.000): 8 Na at 2.54 Å

2) Fm-3m, 27.5 Å³ per formula unit, energy above the lowest 0.0 kcal/mol; a = 4.791 Å
   Na (0.000, 0.000, 0.500): 6 H at 2.40 Å
   H (0.000, 0.500, 0.500): 6 Na at 2.40 Å

* * *

## NaXH2S2O9 in P3_121 (No. 152): X = La, Nd, Gd, Tb and Dy (±1.2 kcal/mol per atom)

NaLaH2S2O9: a 7.035 Å; c 12.884 Å; volume per formula unit 184.1 Å³; formation energy from the elements -733 kcal/mol. NaNdH2S2O9: a 6.935 Å; c 12.764 Å; volume per formula unit 177.2 Å³; formation energy from the elements -729 kcal/mol. NaGdH2S2O9: a 6.851 Å; c 12.682 Å; volume per formula unit 171.8 Å³; formation energy from the elements -728 kcal/mol. NaTbH2S2O9: a 6.828 Å; c 12.657 Å; volume per formula unit 170.3 Å³; formation energy from the elements -730 kcal/mol. NaDyH2S2O9: a 6.808 Å; c 12.635 Å; volume per formula unit 169.1 Å³; formation energy from the elements -731 kcal/mol.